## Crystal structures (calculated, ±0.03 eV per atom)

Li2WS4
Space group Pnma (No. 62), 28 atoms in the conventional cell
Cell: a = 12.828 Å, b = 7.530 Å, c = 6.033 Å
Li ×4 at 0.5000 0.5000 0.5000; neighbours 6 S at 2.57–2.72 Å
Li ×4 at 0.2667 0.2500 0.0008; neighbours 6 S at 2.57–2.76 Å
W ×4 at 0.4104 0.7500 0.8775; neighbours 4 S at 2.17–2.20 Å
S ×4 at 0.4290 0.2500 0.2511; neighbours 1 W at 2.20 Å, 3 Li at 2.57 Å
S ×4 at 0.4097 0.7500 0.2378; neighbours 1 W at 2.17 Å, 3 Li at 2.72–2.76 Å
S ×8 at 0.3312 0.5139 0.7452; neighbours 1 W at 2.20 Å, 3 Li at 2.62–2.65 Å
Volume 145.7 Å³ per formula unit, formation energy -6.31 eV per formula unit

---

LiYS2
Space group R-3m (No. 166), 12 atoms in the conventional cell
Cell: a = 3.878 Å, c = 18.337 Å
Li ×3 at 0.3333 0.6667 0.1667; neighbours 6 S at 2.70 Å
Y ×3 at 0.0000 0.0000 0.0000; neighbours 6 S at 2.72 Å
S ×6 at 0.0000 0.0000 0.2494; neighbours 3 Li at 2.70 Å, 3 Y at 2.72 Å
Volume 79.6 Å³ per formula unit, formation energy -8.63 eV per formula unit
Same arrangement of atoms: LiRhO2, CaMnO2, LaCeN2, SrPbS2

---

Li7Y7ZrS16
Space group P2/m (No. 10), 31 atoms in the conventional cell
Cell: a = 6.489 Å, b = 15.417 Å, c = 6.691 Å, β = 109.84 °
Li ×2 at 0.0000 0.2504 0.5000; neighbours 6 S at 2.67–2.82 Å
Li ×2 at 0.0000 0.1220 0.0000; neighbours 6 S at 2.64–2.71 Å
Li ×1 at 0.0000 0.5000 0.5000; neighbours 6 S at 2.68–2.71 Å
Li ×2 at 0.0000 0.3742 0.0000; neighbours 6 S at 2.68–2.71 Å
Y ×2 at 0.5000 0.1224 0.5000; neighbours 6 S at 2.71 Å
Y ×2 at 0.5000 0.3741 0.5000; neighbours 6 S at 2.71 Å
Y ×2 at 0.5000 0.2476 0.0000; neighbours 6 S at 2.69–2.73 Å
Y ×1 at 0.5000 0.5000 0.0000; neighbours 6 S at 2.71 Å
Zr ×1 at 0.5000 0.0000 0.0000; neighbours 6 S at 2.56–2.59 Å
S ×2 at 0.7422 0.0000 0.7678; neighbours 1 Zr at 2.56 Å, 2 Li at 2.64 Å, 2 Y at 2.71 Å
S ×4 at 0.2576 0.1190 0.7609; neighbours 1 Zr at 2.59 Å, 2 Li at 2.68–2.82 Å, 2 Y at 2.69–2.72 Å
S ×4 at 0.7538 0.2483 0.7479; neighbours 3 Li at 2.67–2.71 Å, 3 Y at 2.71 Å
S ×2 at 0.7524 0.5000 0.7499; neighbours 3 Li at 2.68–2.70 Å, 3 Y at 2.71 Å
S ×4 at 0.2473 0.3740 0.7502; neighbours 3 Li at 2.68–2.71 Å, 3 Y at 2.71 Å
Volume 629.7 Å³ per formula unit, formation energy -65.42 eV per formula unit

---

LiYbS2
Space group R-3m (No. 166), 12 atoms in the conventional cell
Cell: a = 3.823 Å, c = 18.258 Å
Li ×3 at 0.6667 0.3333 0.8333; neighbours 6 S at 2.68 Å
Yb ×3 at 0.3333 0.6667 0.6667; neighbours 6 S at 2.68 Å
S ×6 at 0.3333 0.6667 0.9170; neighbours 3 Yb at 2.68 Å, 3 Li at 2.68 Å
Volume 77.0 Å³ per formula unit, formation energy -7.83 eV per formula unit
Same arrangement of atoms: CaCdS2, Hg2TeSe, SmEuSe2, YbTmSe2

* * *

## Crystal structures (±5 kJ/mol per atom)

LiSb3
Space group Pm-3m (No. 221), 4 atoms in the conventional cell
Cell: a = 4.620 Å
Li ×1 at 0.5000 0.5000 0.5000; neighbours 12 Sb at 3.27 Å
Sb ×3 at 0.0000 0.5000 0.0000; neighbours 4 Li at 3.27 Å, 8 Sb at 3.27 Å
Volume 98.6 Å³ per formula unit, formation energy -11 kJ/mol

Li3Sb
Space group P6_3/mmc (No. 194), 8 atoms in the conventional cell
Cell: a = 4.643 Å, c = 8.265 Å
Li ×4 at 0.3333 0.6667 0.9125; neighbours 7 Li at 2.69–3.05 Å, 4 Sb at 2.79–3.00 Å
Li ×2 at 0.0000 0.0000 0.2500; neighbours 3 Sb at 2.68 Å, 6 Li at 3.00 Å
Sb ×2 at 0.6667 0.3333 0.7500; neighbours 11 Li at 2.68–3.00 Å
Volume 77.2 Å³ per formula unit, formation energy -282 kJ/mol

Li3Sb
Space group Fm-3m (No. 225), 16 atoms in the conventional cell
Cell: a = 6.499 Å
Li ×4 at 0.0000 0.5000 0.5000; neighbours 8 Li at 2.81 Å, 6 Sb at 3.25 Å
Li ×8 at 0.7500 0.7500 0.2500; neighbours 4 Li at 2.81 Å, 4 Sb at 2.81 Å
Sb ×4 at 0.0000 0.0000 0.5000; neighbours 14 Li at 2.81–3.25 Å
Volume 68.6 Å³ per formula unit, formation energy -281 kJ/mol

Li2Sb
Space group P-62c (No. 190), 18 atoms in the conventional cell
Cell: a = 7.879 Å, c = 6.461 Å
Li ×6 at 0.2936 0.0000 0.5000; neighbours 4 Sb at 2.80–2.82 Å, 6 Li at 3.06–3.16 Å
Li ×6 at 0.6370 0.0108 0.7500; neighbours 5 Sb at 2.90–3.00 Å, 6 Li at 3.06–3.16 Å
Sb ×2 at 0.0000 0.0000 0.7500; neighbours 9 Li at 2.82–2.90 Å, 2 Sb at 3.23 Å
Sb ×4 at 0.3333 0.6667 0.5223; neighbours 9 Li at 2.80–3.00 Å, 1 Sb at 2.94 Å
Volume 57.9 Å³ per formula unit, formation energy -189 kJ/mol

LiSbSe2
Space group Pm (No. 6), 4 atoms in the conventional cell
Cell: a = 4.066 Å, b = 3.978 Å, c = 5.791 Å, β = 92.53 °
Li ×1 at 0.0028 0.0000 0.9993; neighbours 6 Se at 2.75–3.04 Å
Sb ×1 at 0.4638 0.5000 0.5465; neighbours 5 Se at 2.50–3.06 Å
Se ×1 at 0.0207 0.0000 0.4751; neighbours 4 Sb at 2.70–3.06 Å, 2 Li at 2.75–3.04 Å
Se ×1 at 0.5126 0.5000 0.9792; neighbours 1 Sb at 2.50 Å, 4 Li at 2.81–2.88 Å
Volume 93.6 Å³ per formula unit, formation energy -274 kJ/mol

LiSnSb
Space group P6_3mc (No. 186), 24 atoms in the conventional cell
Cell: a = 8.961 Å, c = 8.524 Å
Li ×6 at 0.3512 0.1756 0.9074; neighbours 3 Sb at 2.72–2.74 Å, 1 Li at 2.72 Å, 4 Sn at 2.90–3.21 Å
Li ×2 at 0.6667 0.3333 0.0476; neighbours 3 Li at 2.72 Å, 3 Sb at 3.00 Å, 4 Sn at 3.10–3.27 Å
Sn ×6 at 0.3326 0.1663 0.2476; neighbours 4 Li at 2.90–3.10 Å, 3 Sb at 3.01–3.05 Å
Sn ×2 at 0.6667 0.3333 0.6642; neighbours 3 Sb at 2.92 Å, 4 Li at 3.21–3.27 Å
Sb ×6 at 0.0384 0.5192 0.9514; neighbours 3 Li at 2.72–3.00 Å, 3 Sn at 2.92–3.01 Å
Sb ×2 at 0.0000 0.0000 0.9388; neighbours 3 Li at 2.74 Å, 3 Sn at 3.05 Å
Volume 74.1 Å³ per formula unit, formation energy -53 kJ/mol

LiSrSb
Space group P1 (No. 1), 3 atoms in the conventional cell
Cell: a = 4.716 Å, b = 4.735 Å, c = 5.851 Å, α = 113.26 °, β = 90.26 °, γ = 119.76 °
Sr ×1 at 0.2401 0.4788 0.7214; neighbours 4 Li at 2.83–3.64 Å, 4 Sb at 3.28–3.35 Å, 6 Sr at 4.72–4.74 Å
Li ×1 at 0.0597 0.1209 0.1778; neighbours 4 Sr at 2.83–3.64 Å, 3 Sb at 2.87–2.88 Å
Sb ×1 at 0.4502 0.9003 0.3508; neighbours 3 Li at 2.87–2.88 Å, 4 Sr at 3.28–3.35 Å
Volume 100.9 Å³ per formula unit, formation energy -179 kJ/mol

Li4Sr3Sb4
Space group Immm (No. 71), 22 atoms in the conventional cell
Cell: a = 4.786 Å, b = 7.426 Å, c = 15.709 Å
Sr ×2 at 0.0000 0.0000 0.0000; neighbours 6 Sb at 3.32–3.35 Å, 8 Li at 3.93 Å, 6 Sr at 4.25–4.79 Å
Sr ×4 at 0.5000 0.0000 0.3690; neighbours 6 Li at 3.36–3.38 Å, 8 Sb at 3.42–3.93 Å, 5 Sr at 4.12–4.79 Å
Li ×8 at 0.0000 0.3062 0.3241; neighbours 4 Sb at 2.85–2.89 Å, 1 Li at 2.88 Å, 5 Sr at 3.36–3.93 Å
Sb ×4 at 0.0000 0.1908 0.5000; neighbours 1 Sb at 2.83 Å, 2 Li at 2.89 Å, 6 Sr at 3.32–3.46 Å
Sb ×4 at 0.5000 0.5000 0.2869; neighbours 6 Li at 2.85 Å, 5 Sr at 3.35–3.93 Å
Volume 279.1 Å³ per formula unit, formation energy -1078 kJ/mol